# Crystal structures (calculated, from a machine-learned potential, ±0.05 eV per atom)

GdB2C2
Space group P4_2/mmc (No. 131), 10 atoms in the conventional cell
Cell: a = 3.793 Å, c = 7.260 Å
Gd ×2 at 0.5000 0.5000 0.7500; neighbours 8 C at 2.72 Å, 8 B at 2.75 Å, 6 Gd at 3.63–3.79 Å
B ×4 at 0.7150 0.0000 0.0000; neighbours 2 C at 1.60 Å, 1 B at 1.63 Å, 4 Gd at 2.75 Å
C ×4 at 0.0000 0.6873 0.0000; neighbours 1 C at 1.42 Å, 2 B at 1.60 Å, 4 Gd at 2.72 Å
Volume 52.2 Å³ per formula unit, formation energy -1.84 eV per formula unit

Gd2B3C2
Space group Cmmm (No. 65), 14 atoms in the conventional cell
Cell: a = 3.418 Å, b = 13.676 Å, c = 3.678 Å
Gd ×4 at 0.0000 0.8654 0.0000; neighbours 4 C at 2.54 Å, 10 B at 2.73–3.11 Å, 7 Gd at 3.42–3.68 Å
B ×4 at 0.5000 0.7825 0.5000; neighbours 1 C at 1.54 Å, 2 B at 1.93 Å, 6 Gd at 2.73–2.75 Å
B ×2 at 0.0000 0.5000 0.5000; neighbours 2 C at 1.44 Å, 8 Gd at 3.11 Å
C ×4 at 0.5000 0.8950 0.5000; neighbours 2 B at 1.44–1.54 Å, 4 Gd at 2.54 Å
Volume 86.0 Å³ per formula unit, formation energy -3.90 eV per formula unit

GdB2C2
Space group P4/mbm (No. 127), 10 atoms in the conventional cell
Cell: a = 5.344 Å, c = 3.609 Å
Gd ×2 at 0.5000 0.5000 0.0000; neighbours 8 C at 2.70 Å, 8 B at 2.75 Å, 6 Gd at 3.61–3.78 Å
B ×4 at 0.8627 0.3627 0.5000; neighbours 3 C at 1.52–1.60 Å, 4 Gd at 2.75 Å
C ×4 at 0.6616 0.1616 0.5000; neighbours 3 B at 1.52–1.60 Å, 4 Gd at 2.70 Å
Volume 51.5 Å³ per formula unit, formation energy -2.66 eV per formula unit

C2H11B9
Space group C2/c (No. 15), 352 atoms in the conventional cell
Cell: a = 20.723 Å, b = 6.929 Å, c = 21.348 Å, β = 94.06 °
B ×8 at 0.2078 0.6262 0.3714; neighbours 1 H at 1.32 Å, 5 B at 1.68–1.93 Å
B ×8 at 0.3443 0.9242 0.0961; neighbours 1 H at 1.19 Å, 1 C at 1.51 Å, 3 B at 1.77–1.93 Å
B ×8 at 0.3325 0.1906 0.2019; neighbours 1 H at 1.19 Å, 5 B at 1.72–1.80 Å
B ×8 at 0.3283 0.9426 0.1764; neighbours 1 H at 1.19 Å, 5 B at 1.76–1.80 Å
B ×8 at 0.4040 0.8549 0.1576; neighbours 1 H at 1.18 Å, 2 C at 1.70 Å, 3 B at 1.74–1.80 Å
B ×8 at 0.4017 0.0405 0.2123; neighbours 1 H at 1.18 Å, 1 C at 1.65 Å, 4 B at 1.74–1.80 Å
B ×8 at 0.0866 0.3064 0.0889; neighbours 1 H at 1.18 Å, 5 B at 1.77 Å
B ×8 at 0.0855 0.1620 0.1573; neighbours 1 H at 1.18 Å, 1 C at 1.69 Å, 4 B at 1.77 Å
B ×8 at 0.0487 0.0751 0.0853; neighbours 1 H at 1.18 Å, 5 B at 1.76–1.78 Å
B ×8 at 0.0977 0.1513 0.0245; neighbours 1 H at 1.18 Å, 5 B at 1.77 Å
B ×8 at 0.1645 0.2847 0.0592; neighbours 1 H at 1.18 Å, 5 B at 1.77 Å
B ×8 at 0.1567 0.2910 0.1412; neighbours 1 H at 1.18 Å, 1 C at 1.68 Å, 4 B at 1.77 Å
B ×8 at 0.0955 0.9186 0.1350; neighbours 1 H at 1.18 Å, 2 C at 1.71 Å, 3 B at 1.76 Å
B ×8 at 0.1033 0.9117 0.0530; neighbours 1 H at 1.18 Å, 1 C at 1.69 Å, 4 B at 1.77 Å
B ×8 at 0.1745 0.0406 0.0372; neighbours 1 H at 1.18 Å, 1 C at 1.68 Å, 4 B at 1.77 Å
B ×8 at 0.2122 0.1289 0.1090; neighbours 4 B at 1.68–1.78 Å, 2 C at 1.72 Å
B ×8 at 0.3344 0.6545 0.6392; neighbours 3 H at 1.18–1.33 Å, 3 B at 1.72–1.77 Å
B ×8 at 0.4088 0.7236 0.6784; neighbours 2 H at 1.18–1.32 Å, 1 C at 1.75 Å, 3 B at 1.77–1.80 Å
H ×8 at 0.2915 0.1606 0.7006; neighbours 1 B at 1.19 Å
H ×8 at 0.0563 0.1135 0.7936; neighbours 1 B at 1.18 Å
H ×8 at 0.3120 0.5019 0.1346; neighbours 1 B at 1.18 Å
H ×8 at 0.3165 0.8213 0.0589; neighbours 1 B at 1.19 Å
H ×8 at 0.4446 0.9507 0.0559; neighbours 1 C at 1.08 Å
H ×8 at 0.4967 0.0692 0.1563; neighbours 1 C at 1.08 Å
H ×8 at 0.3058 0.2376 0.2469; neighbours 1 B at 1.19 Å
H ×8 at 0.4302 0.7076 0.1698; neighbours 1 B at 1.18 Å
H ×8 at 0.4284 0.0224 0.2626; neighbours 1 B at 1.18 Å
H ×8 at 0.0569 0.4521 0.0833; neighbours 1 B at 1.18 Å
H ×8 at 0.0599 0.1916 0.2040; neighbours 1 B at 1.18 Å
H ×8 at 0.4921 0.5546 0.0778; neighbours 1 B at 1.18 Å
H ×8 at 0.0750 0.1847 0.9732; neighbours 1 B at 1.18 Å
H ×8 at 0.1895 0.4124 0.0332; neighbours 1 B at 1.18 Å
H ×8 at 0.1781 0.4084 0.1771; neighbours 1 B at 1.18 Å
H ×8 at 0.0816 0.7852 0.1654; neighbours 1 B at 1.18 Å
H ×8 at 0.0907 0.7662 0.0262; neighbours 1 B at 1.18 Å
H ×8 at 0.3946 0.3554 0.1230; neighbours 2 B at 1.32 Å
H ×8 at 0.3192 0.2409 0.0883; neighbours 2 B at 1.32 Å
H ×8 at 0.2082 0.9803 0.9994; neighbours 1 B at 1.18 Å
H ×8 at 0.1819 0.0120 0.2078; neighbours 1 C at 1.08 Å
H ×8 at 0.1980 0.2118 0.6146; neighbours 1 C at 1.08 Å
C ×8 at 0.4135 0.9900 0.0925; neighbours 1 H at 1.08 Å, 1 C at 1.46 Å, 2 B at 1.51–1.70 Å
C ×8 at 0.4445 0.0675 0.1505; neighbours 1 H at 1.08 Å, 1 C at 1.46 Å, 3 B at 1.65–1.75 Å
C ×8 at 0.1594 0.0576 0.1630; neighbours 1 H at 1.08 Å, 1 C at 1.62 Å, 4 B at 1.68–1.72 Å
C ×8 at 0.1694 0.9161 0.1043; neighbours 1 H at 1.08 Å, 1 C at 1.62 Å, 4 B at 1.68–1.72 Å
Volume 191.1 Å³ per formula unit, formation energy -1.93 eV per formula unit

C2H11B10
Space group C2/c (No. 15), 184 atoms in the conventional cell
Cell: a = 12.018 Å, b = 6.710 Å, c = 19.674 Å, β = 92.78 °
B ×8 at 0.2910 0.4840 0.5725; neighbours 1 H at 1.17 Å, 2 C at 1.68–1.70 Å, 3 B at 1.76–1.78 Å
B ×8 at 0.1742 0.3360 0.5931; neighbours 1 H at 1.17 Å, 2 C at 1.69 Å, 3 B at 1.76–1.78 Å
B ×8 at 0.2148 0.0841 0.5930; neighbours 1 H at 1.18 Å, 1 C at 1.73 Å, 4 B at 1.76 Å
B ×8 at 0.3567 0.0756 0.5724; neighbours 1 H at 1.18 Å, 1 C at 1.72 Å, 4 B at 1.77 Å
B ×8 at 0.4035 0.3223 0.5596; neighbours 1 H at 1.18 Å, 1 C at 1.72 Å, 4 B at 1.76 Å
B ×8 at 0.2069 0.2142 0.6705; neighbours 1 H at 1.18 Å, 1 C at 1.70 Å, 4 B at 1.76–1.77 Å
B ×8 at 0.3203 0.0514 0.6580; neighbours 1 H at 1.18 Å, 5 B at 1.77 Å
B ×8 at 0.4369 0.1991 0.6373; neighbours 1 H at 1.18 Å, 5 B at 1.77 Å
B ×8 at 0.3958 0.4525 0.6371; neighbours 1 H at 1.18 Å, 1 C at 1.70 Å, 4 B at 1.76–1.77 Å
B ×8 at 0.3441 0.2852 0.6977; neighbours 1 H at 1.18 Å, 1 C at 1.70 Å, 4 B at 1.77 Å
H ×8 at 0.2719 0.6329 0.5428; neighbours 1 B at 1.17 Å
H ×8 at 0.0858 0.3961 0.5753; neighbours 1 B at 1.17 Å
H ×8 at 0.1510 0.9631 0.5717; neighbours 1 B at 1.18 Å
H ×8 at 0.3876 0.9472 0.5370; neighbours 1 B at 1.18 Å
H ×8 at 0.4643 0.3566 0.5159; neighbours 1 B at 1.18 Å
H ×8 at 0.2238 0.5698 0.6801; neighbours 1 C at 1.08 Å
H ×8 at 0.1363 0.1966 0.7096; neighbours 1 B at 1.18 Å
H ×8 at 0.3302 0.8988 0.6877; neighbours 1 B at 1.18 Å
H ×8 at 0.0295 0.6521 0.6524; neighbours 1 B at 1.18 Å
H ×8 at 0.4499 0.5920 0.6542; neighbours 1 B at 1.18 Å
H ×8 at 0.3652 0.3147 0.7561; neighbours 1 B at 1.18 Å
C ×8 at 0.2684 0.2546 0.5376; neighbours 1 C at 1.53 Å, 5 B at 1.70–1.73 Å
C ×8 at 0.2579 0.4446 0.6535; neighbours 1 H at 1.08 Å, 5 B at 1.68–1.70 Å
Volume 198.1 Å³ per formula unit, formation energy -3.17 eV per formula unit

C10H33B10I
Space group P-1 (No. 2), 108 atoms in the conventional cell
Cell: a = 8.833 Å, b = 8.981 Å, c = 13.070 Å, α = 73.45 °, β = 70.44 °, γ = 89.88 °
B ×2 at 0.9065 0.3749 0.3748; neighbours 1 H at 1.18 Å, 5 B at 1.75–1.78 Å
B ×2 at 0.7926 0.3387 0.2937; neighbours 1 H at 1.18 Å, 5 B at 1.73–1.79 Å
B ×2 at 0.8746 0.1830 0.3696; neighbours 1 H at 1.19 Å, 5 B at 1.75–1.77 Å
B ×2 at 0.9033 0.2123 0.4905; neighbours 1 H at 1.18 Å, 5 B at 1.73–1.79 Å
B ×2 at 0.7245 0.4573 0.3852; neighbours 1 H at 1.30 Å, 4 B at 1.75–1.97 Å, 1 I at 2.18 Å
B ×2 at 0.5868 0.3347 0.3621; neighbours 2 H at 1.35–1.37 Å, 1 C at 1.57 Å, 3 B at 1.73–1.80 Å
B ×2 at 0.6756 0.1548 0.3762; neighbours 2 H at 1.18–1.30 Å, 4 B at 1.75–1.95 Å
B ×2 at 0.7470 0.0731 0.5053; neighbours 2 H at 1.18–1.30 Å, 4 B at 1.75–1.95 Å
B ×2 at 0.7224 0.1824 0.6035; neighbours 2 H at 1.35 Å, 1 C at 1.57 Å, 3 B at 1.73–1.78 Å
B ×2 at 0.8000 0.3766 0.5143; neighbours 2 H at 1.18–1.30 Å, 4 B at 1.75–1.97 Å
H ×2 at 0.4527 0.5100 0.2839; neighbours 1 C at 1.10 Å
H ×2 at 0.3304 0.3384 0.3757; neighbours 1 C at 1.09 Å
H ×2 at 0.4820 0.1975 0.2318; neighbours 1 C at 1.09 Å
H ×2 at 0.5832 0.3783 0.1404; neighbours 1 C at 1.09 Å
H ×2 at 0.3060 0.4739 0.1506; neighbours 1 C at 1.10 Å
H ×2 at 0.2200 0.2831 0.2295; neighbours 1 C at 1.10 Å
H ×2 at 0.4690 0.3828 0.9884; neighbours 1 C at 1.09 Å
H ×2 at 0.3918 0.1896 0.0670; neighbours 1 C at 1.09 Å
H ×2 at 0.1880 0.4508 0.9981; neighbours 1 C at 1.09 Å
H ×2 at 0.2431 0.3005 0.9344; neighbours 1 C at 1.09 Å
H ×2 at 0.1121 0.2561 0.0774; neighbours 1 C at 1.09 Å
H ×2 at 0.7317 0.9938 0.7459; neighbours 1 C at 1.10 Å
H ×2 at 0.5585 0.0903 0.7830; neighbours 1 C at 1.10 Å
H ×2 at 0.8983 0.2367 0.7320; neighbours 1 C at 1.09 Å
H ×2 at 0.7164 0.3133 0.7861; neighbours 1 C at 1.09 Å
H ×2 at 0.8204 0.0060 0.9025; neighbours 1 C at 1.10 Å
H ×2 at 0.6316 0.0711 0.9573; neighbours 1 C at 1.10 Å
H ×2 at 0.9546 0.2438 0.9145; neighbours 1 C at 1.09 Å
H ×2 at 0.7638 0.3031 0.9726; neighbours 1 C at 1.09 Å
H ×2 at 0.8843 0.9973 0.0786; neighbours 1 C at 1.09 Å
H ×2 at 0.8582 0.1609 0.1301; neighbours 1 C at 1.09 Å
H ×2 at 0.6894 0.0521 0.1345; neighbours 1 C at 1.09 Å
H ×2 at 0.0237 0.4652 0.3267; neighbours 1 B at 1.18 Å
H ×2 at 0.8455 0.3871 0.1930; neighbours 1 B at 1.18 Å
H ×2 at 0.9657 0.1109 0.3178; neighbours 1 B at 1.19 Å
H ×2 at 0.0232 0.1816 0.5099; neighbours 1 B at 1.18 Å
H ×2 at 0.6342 0.0625 0.3392; neighbours 1 B at 1.18 Å
H ×2 at 0.7416 0.9357 0.5406; neighbours 1 B at 1.18 Å
H ×2 at 0.8381 0.4696 0.5518; neighbours 1 B at 1.18 Å
H ×2 at 0.5774 0.3981 0.4479; neighbours 2 B at 1.30–1.37 Å
H ×2 at 0.5436 0.1926 0.4414; neighbours 2 B at 1.30–1.35 Å
H ×2 at 0.6179 0.1123 0.5723; neighbours 2 B at 1.30–1.35 Å
H ×2 at 0.6538 0.3173 0.5812; neighbours 2 B at 1.30–1.35 Å
C ×2 at 0.4497 0.3825 0.3109; neighbours 2 H at 1.09 Å, 1 C at 1.53 Å, 1 B at 1.57 Å
C ×2 at 0.4699 0.3228 0.2086; neighbours 2 H at 1.09 Å, 2 C at 1.52 Å
C ×2 at 0.3302 0.3515 0.1643; neighbours 2 H at 1.10 Å, 2 C at 1.52 Å
C ×2 at 0.3620 0.3102 0.0542; neighbours 2 H at 1.09 Å, 2 C at 1.52 Å
C ×2 at 0.2187 0.3305 0.0133; neighbours 3 H at 1.09 Å, 1 C at 1.52 Å
C ×2 at 0.6884 0.1098 0.7345; neighbours 2 H at 1.10 Å, 1 C at 1.53 Å, 1 B at 1.57 Å
C ×2 at 0.7711 0.2040 0.7855; neighbours 2 H at 1.09 Å, 2 C at 1.52 Å
C ×2 at 0.7587 0.1114 0.9058; neighbours 2 H at 1.10 Å, 2 C at 1.52 Å
C ×2 at 0.8283 0.2003 0.9658; neighbours 2 H at 1.09 Å, 2 C at 1.52 Å
C ×2 at 0.8151 0.0974 0.0839; neighbours 3 H at 1.09 Å, 1 C at 1.52 Å
I ×2 at 0.7189 0.7094 0.3303; neighbours 1 B at 2.18 Å
Volume 465.8 Å³ per formula unit, formation energy -7.91 eV per formula unit

Zr6H42BC12I13O12
Space group R-3 (No. 148), 258 atoms in the conventional cell
Cell: a = 17.476 Å, c = 14.316 Å
Zr ×18 at 0.2201 0.5321 0.5580; neighbours 1 O at 1.88 Å, 1 B at 2.69 Å, 4 I at 2.87–2.92 Å
B ×3 at 0.0000 0.0000 0.0000; neighbours 6 Zr at 2.69 Å
H ×18 at 0.8551 0.8614 0.5655; neighbours 1 O at 0.97 Å
H ×18 at 0.0424 0.3125 0.4505; neighbours 1 C at 1.09 Å
H ×18 at 0.7141 0.7307 0.7086; neighbours 1 C at 1.09 Å
H ×18 at 0.9963 0.3782 0.4871; neighbours 1 C at 1.09 Å
H ×18 at 0.8625 0.7420 0.6377; neighbours 1 C at 1.09 Å
H ×18 at 0.8600 0.7406 0.5136; neighbours 1 C at 1.09 Å
H ×18 at 0.7618 0.6753 0.5781; neighbours 1 C at 1.09 Å
C ×18 at 0.0496 0.3781 0.4471; neighbours 3 H at 1.09 Å, 1 O at 1.41 Å
C ×18 at 0.8235 0.7382 0.5764; neighbours 3 H at 1.09 Å, 1 O at 1.42 Å
I ×18 at 0.3998 0.1682 0.3343; neighbours 2 Zr at 2.87–2.92 Å
I ×18 at 0.8578 0.9798 0.7655; neighbours 2 Zr at 2.87–2.92 Å
I ×3 at 0.0000 0.0000 0.5000
O ×18 at 0.1312 0.4400 0.4869; neighbours 1 C at 1.41 Å, 1 Zr at 1.88 Å
O ×18 at 0.8013 0.8062 0.5773; neighbours 1 H at 0.97 Å, 1 C at 1.42 Å
Volume 1262.2 Å³ per formula unit, formation energy -57.66 eV per formula unit

KH13B11C2NO
Space group C2/m (No. 12), 116 atoms in the conventional cell
Cell: a = 10.641 Å, b = 9.081 Å, c = 11.711 Å, β = 101.40 °
K ×4 at 0.7564 0.5000 0.3437; neighbours 7 H at 2.61–2.92 Å, 1 O at 2.66 Å, 5 B at 3.22–3.41 Å
B ×4 at 0.8577 0.5000 0.6213; neighbours 1 H at 1.19 Å, 5 B at 1.77 Å, 1 K at 3.22 Å
B ×4 at 0.6201 0.5000 0.6986; neighbours 1 H at 1.18 Å, 1 C at 1.70 Å, 4 B at 1.76 Å
B ×8 at 0.8488 0.4016 0.8513; neighbours 1 H at 1.18 Å, 1 C at 1.71 Å, 4 B at 1.76–1.79 Å
B ×4 at 0.9416 0.5000 0.7681; neighbours 1 H at 1.19 Å, 5 B at 1.76–1.78 Å
B ×8 at 0.7118 0.4017 0.6141; neighbours 1 H at 1.19 Å, 5 B at 1.76–1.78 Å, 1 K at 3.41 Å
B ×8 at 0.7076 0.3418 0.7564; neighbours 1 H at 1.18 Å, 1 C at 1.71 Å, 4 B at 1.76 Å
B ×8 at 0.8544 0.3417 0.7087; neighbours 1 H at 1.19 Å, 5 B at 1.76–1.78 Å, 1 K at 3.33 Å
H ×4 at 0.5408 0.5000 0.9068; neighbours 1 N at 1.03 Å
H ×4 at 0.7999 0.5000 0.0571; neighbours 1 C at 1.09 Å
H ×4 at 0.9155 0.5000 0.5441; neighbours 1 B at 1.19 Å, 1 K at 2.61 Å
H ×4 at 0.5075 0.5000 0.6882; neighbours 1 B at 1.18 Å, 1 K at 2.76 Å
H ×8 at 0.8855 0.3371 0.9393; neighbours 1 B at 1.18 Å
H ×4 at 0.0552 0.5000 0.7941; neighbours 1 B at 1.19 Å, 1 K at 2.81 Å
H ×8 at 0.1607 0.8324 0.5315; neighbours 1 B at 1.19 Å
H ×8 at 0.1508 0.7399 0.7839; neighbours 1 B at 1.18 Å, 1 K at 2.92 Å
H ×8 at 0.9078 0.2309 0.6935; neighbours 1 B at 1.19 Å, 1 K at 2.71 Å
C ×4 at 0.7095 0.5000 0.8361; neighbours 1 N at 1.43 Å, 5 B at 1.70 Å
C ×4 at 0.6951 0.5000 0.0408; neighbours 1 H at 1.09 Å, 1 O at 1.24 Å, 1 N at 1.33 Å
N ×4 at 0.6391 0.5000 0.9283; neighbours 1 H at 1.03 Å, 2 C at 1.33–1.43 Å
O ×4 at 0.6362 0.5000 0.1217; neighbours 1 C at 1.24 Å, 1 K at 2.66 Å
Volume 277.3 Å³ per formula unit, formation energy -8.87 eV per formula unit